## Crystal structures (computed, machine-learned potential, ±0.05 eV/atom)

Y3Si2ClO8
Space group Pnma (No. 62), 56 atoms in the conventional cell
Cell: a = 6.833 Å, b = 17.648 Å, c = 6.144 Å
Y ×8 at 0.4853 0.4090 0.8734
Y ×4 at 0.7943 0.7500 0.8842
Si ×8 at 0.5238 0.5997 0.6215
Cl ×4 at 0.9558 0.2500 0.7395
O ×8 at 0.6669 0.1186 0.5317
O ×8 at 0.1973 0.5952 0.0541
O ×8 at 0.9882 0.4697 0.2901
O ×8 at 0.9664 0.1759 0.2777
Volume 185.2 Å³ per formula unit, formation energy -3.643 eV/atom

YIrSi3
Space group I4mm (No. 107), 10 atoms in the conventional cell
Cell: a = 4.150 Å, c = 9.753 Å
Y ×2 at 0.5000 0.5000 0.5016
Si ×2 at 0.0000 0.0000 0.5850
Si ×4 at 0.5000 0.0000 0.7357
Ir ×2 at 0.5000 0.5000 0.8479
Volume 84.0 Å³ per formula unit, formation energy -0.783 eV/atom

CaCoSi2O6
Space group Pbca (No. 61), 80 atoms in the conventional cell
Cell: a = 5.437 Å, b = 18.582 Å, c = 9.751 Å
Ca ×8 at 0.0908 0.1229 0.6420
Co ×8 at 0.9079 0.6280 0.5148
Si ×8 at 0.0648 0.7223 0.1696
Si ×8 at 0.2697 0.0267 0.3313
O ×8 at 0.3843 0.1836 0.0252
O ×8 at 0.8113 0.4320 0.5267
O ×8 at 0.2666 0.5607 0.8415
O ×8 at 0.4969 0.4513 0.7285
O ×8 at 0.4375 0.3098 0.1617
O ×8 at 0.7040 0.1986 0.2309
Volume 123.1 Å³ per formula unit, formation energy -2.872 eV/atom

Mn2Al3FeP3O21
Space group P1 (No. 1), 120 atoms in the conventional cell
Cell: a = 7.009 Å, b = 12.970 Å, c = 16.703 Å, α = 91.32 °, β = 91.71 °, γ = 91.58 °
Mn: neighbours 5 O at 1.57–2.08 Å
Al: neighbours 5 to 6 O at 1.77–2.10 Å
Fe: neighbours 5 O at 1.72–2.17 Å
P: neighbours 4 O at 1.50–1.61 Å
O: neighbours 0 to 1 P at 1.50–1.61 Å, 0 to 2 Al at 1.77–2.10 Å, 0 to 2 Mn at 1.57–2.08 Å, 0 to 1 Fe at 1.72–2.17 Å
Volume 379.2 Å³ per formula unit, formation energy -1.909 eV/atom

## Crystal structures (±1.2 kcal/mol per atom)

### BaCaLaSbO6
Space group P-1 (No. 2), 20 atoms in the conventional cell
Cell: a = 5.931 Å, b = 5.962 Å, c = 8.496 Å, α = 90.26 °, β = 90.40 °, γ = 90.10 °
Ba ×2 at 0.5083 0.5273 0.2500; neighbours 10 O at 2.63–3.29 Å
Ca ×2 at 0.0014 0.0300 0.2539; neighbours 8 O at 2.39–3.14 Å
La ×1 at 0.0000 0.5000 0.0000; neighbours 6 O at 2.34–2.42 Å
La ×1 at 0.5000 0.0000 0.5000; neighbours 6 O at 2.32–2.41 Å
Sb ×1 at 0.5000 0.0000 0.0000; neighbours 6 O at 1.97–2.01 Å
Sb ×1 at 0.0000 0.5000 0.5000; neighbours 6 O at 1.97–2.01 Å
O ×2 at 0.2248 0.1749 0.9368; neighbours 1 Sb at 2.01 Å, 1 La at 2.42 Å, 2 Ca at 2.42–3.14 Å, 1 Ba at 2.87 Å
O ×2 at 0.2778 0.6795 0.5152; neighbours 1 Sb at 1.97 Å, 1 La at 2.32 Å, 2 Ba at 2.67–2.79 Å, 1 Ca at 3.10 Å
O ×2 at 0.3214 0.7238 0.9752; neighbours 1 Sb at 1.97 Å, 1 La at 2.34 Å, 2 Ba at 2.63–2.84 Å, 1 Ca at 3.10 Å
O ×2 at 0.1684 0.2184 0.5573; neighbours 1 Sb at 2.01 Å, 1 La at 2.41 Å, 2 Ca at 2.41–2.97 Å, 1 Ba at 2.93 Å
O ×2 at 0.4014 0.0133 0.2260; neighbours 1 Sb at 2.01 Å, 1 Ca at 2.39 Å, 1 La at 2.40 Å, 2 Ba at 2.97–3.13 Å
O ×2 at 0.0531 0.4311 0.2732; neighbours 1 Sb at 2.00 Å, 1 La at 2.38 Å, 1 Ca at 2.42 Å, 2 Ba at 2.77–3.29 Å
Volume 150.2 Å³ per formula unit, formation energy -668 kcal/mol

### Li4Ni3Fe3O12
Space group P-1 (No. 2), 22 atoms in the conventional cell
Cell: a = 5.787 Å, b = 5.841 Å, c = 6.366 Å, α = 104.05 °, β = 102.94 °, γ = 91.13 °
Li ×2 at 0.8252 0.8399 0.3424; neighbours 6 O at 1.97–2.22 Å
Li ×1 at 0.5000 0.5000 0.0000; neighbours 6 O at 2.06–2.12 Å
Li ×1 at 0.0000 0.5000 0.0000; neighbours 6 O at 2.01–2.25 Å
Fe ×2 at 0.1604 0.6681 0.6636; neighbours 6 O at 1.83–1.91 Å
Fe ×1 at 0.5000 0.0000 0.0000; neighbours 6 O at 1.86–2.08 Å
Ni ×2 at 0.6621 0.6665 0.6628; neighbours 6 O at 1.89–2.11 Å
Ni ×1 at 0.0000 0.0000 0.0000; neighbours 6 O at 2.02–2.07 Å
O ×2 at 0.2353 0.7384 0.9675; neighbours 2 Fe at 1.83–2.08 Å, 2 Li at 2.01–2.10 Å, 1 Ni at 2.07 Å
O ×2 at 0.6024 0.0927 0.3096; neighbours 2 Fe at 1.86–1.89 Å, 1 Li at 2.00 Å, 1 Ni at 2.11 Å
O ×2 at 0.7265 0.7669 0.9799; neighbours 2 Ni at 1.91–2.03 Å, 1 Fe at 1.91 Å, 3 Li at 2.06–2.25 Å
O ×2 at 0.0799 0.1249 0.3343; neighbours 1 Fe at 1.86 Å, 2 Ni at 1.90–2.02 Å, 2 Li at 1.97–2.22 Å
O ×2 at 0.4029 0.4518 0.6500; neighbours 2 Ni at 1.89–1.91 Å, 1 Fe at 1.91 Å, 2 Li at 2.12–2.15 Å
O ×2 at 0.9288 0.4268 0.6496; neighbours 2 Fe at 1.88–1.90 Å, 1 Ni at 2.11 Å, 2 Li at 2.11–2.13 Å
Volume 202.8 Å³ per formula unit, formation energy -776 kcal/mol

### Be2MnRu
Space group Fm-3m (No. 225), 16 atoms in the conventional cell
Cell: a = 5.527 Å
Mn ×4 at 0.5000 0.5000 0.0000; neighbours 8 Be at 2.39 Å, 6 Ru at 2.76 Å
Be ×8 at 0.2500 0.7500 0.7500; neighbours 4 Ru at 2.39 Å, 4 Mn at 2.39 Å
Ru ×4 at 0.0000 0.0000 0.5000; neighbours 8 Be at 2.39 Å, 6 Mn at 2.76 Å
Volume 42.2 Å³ per formula unit, formation energy -20 kcal/mol